MgCo3BiO8 polymorphs (calculated, from a machine-learned potential, ±2 kcal/mol)

1) R3m, 142.5 Å³ per formula unit, energy above the lowest 2.8 kcal/mol; a = 5.731 Å, c = 15.033 Å
   Mg (0.667, 0.333, 0.204): 4 O at 1.96–2.03 Å
   Co (0.497, 0.994, 0.001): 6 O at 1.88–1.97 Å
   Bi (0.333, 0.667, 0.164): 6 O at 2.11 Å
   O (0.178, 0.822, 0.068): 2 Co at 1.88 Å, 1 Bi at 2.11 Å
   O (0.667, 0.333, 0.069): 3 Co at 1.97 Å, 1 Mg at 2.03 Å
   O (0.022, 0.511, 0.260): 1 Mg at 1.96 Å, 2 Co at 1.96 Å, 1 Bi at 2.11 Å
   O (0.000, 0.000, 0.270): 3 Co at 1.89 Å
2) R-3m, 146.0 Å³ per formula unit, energy above the lowest 0.0 kcal/mol; a = 5.702 Å, c = 15.554 Å
   Mg (0.333, 0.667, 0.667): 6 O at 2.04 Å
   Co (0.000, 0.500, 0.000): 6 O at 1.90 Å
   Bi (0.667, 0.333, 0.833): 6 O at 2.18 Å
   O (0.822, 0.178, 0.934): 2 Co at 1.90 Å, 1 Mg at 2.04 Å, 1 Bi at 2.18 Å
   O (0.333, 0.667, 0.938): 3 Co at 1.91 Å
3) C2/m, 144.5 Å³ per formula unit, energy above the lowest 31.8 kcal/mol; a = 9.695 Å, b = 5.910 Å, c = 6.154 Å, β = 125.0 °
   Mg (0.500, 0.500, 0.000): 6 O at 2.11–2.13 Å
   Co (0.250, 0.250, 0.500): 6 O at 1.91–1.94 Å
   Co (0.500, 0.000, 0.500): 6 O at 1.92–2.14 Å
   Bi (0.500, 0.000, 0.000): 6 O at 2.10 Å
   O (0.011, 0.254, 0.255): 2 Co at 1.91–2.14 Å, 1 Bi at 2.10 Å, 1 Mg at 2.13 Å
   O (0.259, 0.000, 0.305): 3 Co at 1.92–1.94 Å, 1 Mg at 2.11 Å
   O (0.758, 0.000, 0.307): 2 Co at 1.93 Å, 1 Bi at 2.10 Å

* * *

Crystal structures (±0.05 eV/atom)

ZnCoBiO5
Space group P2_1/c (No. 14), 32 atoms in the conventional cell
Cell: a = 5.112 Å, b = 10.398 Å, c = 8.303 Å, β = 103.14 °
Zn ×4 at 0.5177 0.1291 0.6498
Co ×4 at 0.1065 0.3824 0.4281
Bi ×4 at 0.0379 0.9001 0.6571
O ×4 at 0.8793 0.9406 0.8618
O ×4 at 0.3018 0.0405 0.7869
O ×4 at 0.2016 0.7820 0.1874
O ×4 at 0.7783 0.4520 0.0361
O ×4 at 0.7251 0.7179 0.0318
Volume 107.4 Å³ per formula unit, formation energy -1.085 eV/atom

ZnCoBiO5
Space group Pca2_1 (No. 29), 64 atoms in the conventional cell
Cell: a = 15.135 Å, b = 5.354 Å, c = 10.365 Å
Zn ×4 at 0.0330 0.1500 0.3544
Zn ×4 at 0.0408 0.6648 0.1524
Co ×4 at 0.9120 0.6318 0.3913
Co ×4 at 0.1166 0.7282 0.6310
Bi ×4 at 0.2673 0.8326 0.8628
Bi ×4 at 0.7341 0.6833 0.1531
O ×4 at 0.8329 0.4747 0.2720
O ×4 at 0.4065 0.9094 0.0004
O ×4 at 0.3415 0.1508 0.7961
O ×4 at 0.1906 0.9950 0.7009
O ×4 at 0.9900 0.3208 0.1895
O ×4 at 0.0364 0.6399 0.9679
O ×4 at 0.8347 0.3603 0.7050
O ×4 at 0.6632 0.8106 0.9956
O ×4 at 0.5145 0.8231 0.7989
O ×4 at 0.3197 0.5038 0.0288
Volume 105.0 Å³ per formula unit, formation energy -1.013 eV/atom

Tb12Co5Bi
Space group Immm (No. 71), 36 atoms in the conventional cell
Cell: a = 9.304 Å, b = 9.422 Å, c = 9.957 Å
Tb ×8 at 0.2168 0.3178 0.0000
Tb ×8 at 0.6877 0.0000 0.1817
Tb ×8 at 0.5000 0.3082 0.7823
Co ×4 at 0.0000 0.6451 0.5000
Co ×4 at 0.5000 0.0000 0.6132
Co ×2 at 0.5000 0.5000 0.0000
Bi ×2 at 0.5000 0.5000 0.5000
Volume 436.5 Å³ per formula unit, formation energy -0.274 eV/atom

CoBiTe
Space group P2/m (No. 10), 6 atoms in the conventional cell
Cell: a = 5.426 Å, b = 3.815 Å, c = 6.381 Å, β = 93.11 °
Co ×1 at 0.5000 0.0000 0.5000
Co ×1 at 0.0000 0.5000 0.0000
Bi ×2 at 0.7209 0.0000 0.1446
Te ×2 at 0.7766 0.5000 0.6425
Volume 65.9 Å³ per formula unit, formation energy -0.119 eV/atom

* * *

CoBi2O6 polymorphs (±6 kJ/mol)

1) Pm, 113.0 Å³ per formula unit, relative energy 290.1 kJ/mol; a = 3.863 Å, b = 3.589 Å, c = 8.164 Å, β = 93.1 °
   Co: 6 O at 1.67–2.19 Å
   Bi: 6 to 7 O at 2.16–2.83 Å
   O: 0 to 2 Co at 1.67–2.19 Å, 0 to 4 Bi at 2.16–2.83 Å

2) P4_2/mnm, 110.0 Å³ per formula unit, relative energy 64.7 kJ/mol; a = 4.781 Å, c = 9.626 Å
   Co: 6 O at 1.93–1.95 Å
   Bi: 6 O at 2.14 Å
   O: 1 Co at 1.93–1.95 Å, 2 Bi at 2.14 Å

3) C2, 109.1 Å³ per formula unit, relative energy 0.0 kJ/mol; a = 15.205 Å, b = 8.796 Å, c = 4.895 Å, β = 90.4 °
   Co: 6 O at 1.85–1.93 Å
   Bi: 6 O at 2.07–2.31 Å
   O: 1 Co at 1.85–1.93 Å, 2 Bi at 2.07–2.31 Å

* * *

MgCoBiO3 polymorphs (±7 meV/atom)

1) Pm, 85.4 Å³ per formula unit, energy above the lowest 92 meV/atom; a = 3.938 Å, b = 3.389 Å, c = 6.527 Å, β = 101.5 °
   Mg (0.481, 0.000, 0.603): 4 O at 1.92–2.06 Å
   Co (0.920, 0.500, 0.426): 6 O at 1.98–2.37 Å
   Bi (0.249, 0.000, 0.040): 3 O at 2.15–2.48 Å
   O (0.861, 0.000, 0.229): 2 Co at 2.11 Å, 2 Bi at 2.15–2.48 Å
   O (0.003, 0.000, 0.685): 2 Mg at 2.02–2.06 Å, 1 Bi at 2.33 Å, 2 Co at 2.37 Å
   O (0.433, 0.500, 0.463): 2 Mg at 1.92 Å, 2 Co at 1.98 Å

2) P1, 83.8 Å³ per formula unit, energy above the lowest 128 meV/atom; a = 3.520 Å, b = 4.862 Å, c = 5.372 Å, α = 112.2 °, β = 97.9 °, γ = 92.9 °
   Mg (0.447, 0.441, 0.808): 4 O at 1.97–2.00 Å
   Co (0.717, 0.850, 0.479): 3 O at 1.84–2.04 Å, 1 Bi at 2.68 Å
   Bi (0.943, 0.114, 0.159): 5 O at 2.15–2.92 Å, 1 Co at 2.68 Å
   O (0.509, 0.850, 0.815): 1 Mg at 1.97 Å, 1 Co at 2.04 Å, 2 Bi at 2.15–2.92 Å
   O (0.595, 0.484, 0.195): 1 Co at 1.84 Å, 1 Mg at 2.00 Å, 2 Bi at 2.19–2.78 Å
   O (0.905, 0.262, 0.660): 1 Co at 1.90 Å, 2 Mg at 1.98 Å, 1 Bi at 2.54 Å

3) Cm, 87.1 Å³ per formula unit, energy above the lowest 0 meV/atom; a = 11.381 Å, b = 3.293 Å, c = 5.194 Å, β = 116.5 °
   Mg (0.941, 0.000, 0.350): 4 O at 1.96–1.99 Å
   Co (0.062, 0.500, 0.971): 4 O at 1.98–2.01 Å
   Bi (0.248, 0.500, 0.662): 3 O at 2.16–2.39 Å
   O (0.024, 0.500, 0.555): 2 Mg at 1.96 Å, 1 Co at 2.01 Å, 1 Bi at 2.35 Å
   O (0.251, 0.500, 0.251): 1 Mg at 1.98 Å, 1 Co at 1.99 Å, 1 Bi at 2.16 Å
   O (0.974, 0.000, 0.007): 2 Co at 1.98 Å, 1 Mg at 1.99 Å, 1 Bi at 2.39 Å

* * *

MgCo2Bi4O12 polymorphs (±3 kcal/mol)

a) P2, 244.4 Å³ per formula unit, relative energy 0.0 kcal/mol; a = 4.958 Å, b = 9.751 Å, c = 5.056 Å, β = 91.3 °
   Mg: 6 O at 1.95–2.16 Å
   Co: 6 O at 2.02–2.21 Å
   Bi: 6 O at 2.04–2.43 Å
   O: 2 Bi at 2.04–2.43 Å, 1 Co at 2.02–2.21 Å, 0 to 1 Mg at 1.95–2.16 Å
b) Amm2, 255.5 Å³ per formula unit, relative energy 15.9 kcal/mol; a = 10.110 Å, b = 6.704 Å, c = 7.541 Å
   Mg: 4 O at 1.98–2.06 Å
   Co: 4 to 5 O at 1.74–1.97 Å
   Bi: 6 O at 2.03–2.73 Å
   O: 0 to 1 Co at 1.74–1.97 Å, 0 to 1 Mg at 1.98–2.06 Å, 2 Bi at 2.03–2.73 Å
c) Cm, 265.6 Å³ per formula unit, relative energy 16.6 kcal/mol; a = 9.029 Å, b = 6.479 Å, c = 9.159 Å, β = 97.4 °
   Mg: 4 O at 1.96–2.02 Å
   Co: 5 to 6 O at 1.79–2.22 Å
   Bi: 5 to 6 O at 2.04–2.47 Å
   O: 0 to 1 Mg at 1.96–2.02 Å, 1 to 2 Bi at 2.04–2.47 Å, 0 to 1 Co at 1.79–2.22 Å

* * *

Co5Bi8O20 polymorphs (±7 meV/atom)

A) P1, 475.7 Å³ per formula unit, energy above the lowest 0 meV/atom; a = 8.000 Å, b = 8.331 Å, c = 8.853 Å, α = 110.5 °, β = 108.9 °, γ = 104.8 °
   Co: 4 to 5 O at 1.80–2.11 Å
   Bi: 4 to 7 O at 2.05–2.91 Å
   O: 1 to 4 Bi at 2.05–2.91 Å, 0 to 2 Co at 1.80–2.11 Å
B) P1, 494.6 Å³ per formula unit, energy above the lowest 85 meV/atom; a = 8.014 Å, b = 8.264 Å, c = 9.195 Å, α = 101.9 °, β = 111.3 °, γ = 109.8 °
   Co: 4 to 6 O at 1.81–2.36 Å
   Bi: 4 to 7 O at 2.05–2.92 Å
   O: 0 to 2 Co at 1.81–2.36 Å, 1 to 3 Bi at 2.05–2.92 Å, 0 to 1 O at 1.48–1.50 Å

* * *

CoBi2SO7 polymorphs (±7 kJ/mol)

a) Pbcm, 148.5 Å³ per formula unit, energy above the lowest 1.3 kJ/mol; a = 7.085 Å, b = 15.700 Å, c = 5.340 Å
   Co: 6 O at 2.04–2.21 Å
   Bi: 6 to 7 O at 2.22–2.92 Å
   S: 4 O at 1.47 Å
   O: 0 to 1 S at 1.47 Å, 0 to 2 Co at 2.04–2.21 Å, 0 to 3 Bi at 2.22–2.92 Å
b) Pbca, 150.0 Å³ per formula unit, energy above the lowest 0.0 kJ/mol; a = 5.397 Å, b = 14.186 Å, c = 15.678 Å
   Co: 5 O at 2.02–2.14 Å
   Bi: 6 to 8 O at 2.20–2.92 Å
   S: 4 O at 1.47–1.49 Å
   O: 0 to 2 Co at 2.02–2.14 Å, 1 to 3 Bi at 2.20–2.92 Å, 0 to 1 S at 1.47–1.49 Å

* * *

CoFe4Bi5O15 polymorphs (±7 meV/atom)

A) P1, 302.6 Å³ per formula unit, energy above the lowest 4 meV/atom
   Fe: 6 O at 1.92–2.17 Å
   Co: 6 O at 1.92–2.08 Å
   Bi: 6 O at 2.23–2.55 Å
   O: 0 to 1 Co at 1.92–2.08 Å, 1 to 2 Fe at 1.92–2.17 Å, 2 Bi at 2.23–2.55 Å
B) P1, 330.6 Å³ per formula unit, energy above the lowest 7 meV/atom
   Fe: 5 O at 1.83–2.02 Å
   Co: 5 O at 1.75–2.03 Å
   Bi: 6 to 7 O at 2.16–2.88 Å
   O: 0 to 2 Co at 1.75–2.03 Å, 2 to 3 Bi at 2.16–2.88 Å, 0 to 2 Fe at 1.83–2.02 Å
C) P1, 299.7 Å³ per formula unit, energy above the lowest 0 meV/atom
   Fe: 6 O at 1.91–2.20 Å
   Co: 6 O at 1.92–1.94 Å
   Bi: 6 O at 2.21–2.58 Å
   O: 1 to 2 Fe at 1.91–2.20 Å, 2 Bi at 2.21–2.58 Å, 0 to 1 Co at 1.92–1.94 Å

* * *

Co3BiO8 polymorphs

a) R-3m, 138.6 Å³ per formula unit, energy above the lowest 13 meV/atom
   Co: 6 O at 1.86–1.89 Å
   Bi: 6 O at 2.15 Å
   O: 2 Co at 1.89 Å, 1 Bi at 2.15 Å
   O: 3 Co at 1.86 Å

b) P4_132, 138.9 Å³ per formula unit, energy above the lowest 0 meV/atom
   Co: 6 O at 1.85–1.89 Å
   Bi: 6 O at 2.17 Å
   O: 2 Co at 1.88 Å, 1 Bi at 2.17 Å
   O: 3 Co at 1.85 Å

c) P4_332, 138.9 Å³ per formula unit, energy above the lowest 0 meV/atom
   Co: 6 O at 1.85–1.89 Å
   Bi: 6 O at 2.17 Å
   O: 2 Co at 1.88 Å, 1 Bi at 2.17 Å
   O: 3 Co at 1.85 Å

* * *

M5CoBi2 (Pnma), M = Tb, Dy, Ho and Er (±1.2 kcal/mol per atom)

| compound | a (Å) | b (Å) | c (Å) | formation energy from the elements (kcal/mol) |
| --- | --- | --- | --- | --- |
| Tb5CoBi2 | 12.133 | 8.916 | 7.912 | -128 |
| Dy5CoBi2 | 12.096 | 8.870 | 7.868 | -127 |
| Ho5CoBi2 | 12.066 | 8.833 | 7.842 | -125 |
| Er5CoBi2 | 12.051 | 8.793 | 7.819 | -123 |